## Crystal structures (computed, ±0.03 eV/atom)

### ZnSeO3
Space group Pbca (No. 61), 40 atoms in the conventional cell
Cell: a = 6.188 Å, b = 11.977 Å, c = 7.161 Å
Zn ×8 at 0.3641 0.4044 0.3922
Se ×8 at 0.3882 0.3572 0.9543
O ×8 at 0.5174 0.0927 0.6502
O ×8 at 0.1574 0.0660 0.4682
O ×8 at 0.2985 0.2340 0.0348
Volume 66.3 Å³ per formula unit, formation energy -1.348 eV/atom

---

### Zn3Se4O14
Space group P2_1/c (No. 14), 42 atoms in the conventional cell
Cell: a = 8.706 Å, b = 8.944 Å, c = 8.251 Å, β = 104.29 °
Zn ×4 at 0.4144 0.6237 0.8729
Zn ×2 at 0.5000 0.5000 0.5000
Se ×4 at 0.1451 0.6918 0.5203
Se ×4 at 0.6653 0.7954 0.7615
O ×4 at 0.5048 0.8233 0.8448
O ×4 at 0.3690 0.1193 0.7995
O ×4 at 0.3070 0.5916 0.6056
O ×4 at 0.1989 0.8056 0.3888
O ×4 at 0.0808 0.9517 0.7108
O ×4 at 0.0444 0.5341 0.3524
O ×4 at 0.6029 0.9045 0.5868
Volume 311.3 Å³ per formula unit, formation energy -0.938 eV/atom

---

### ZnSeO10
Space group P1 (No. 1), 48 atoms in the conventional cell
Cell: a = 5.955 Å, b = 10.056 Å, c = 12.184 Å, α = 89.99 °, β = 90.00 °, γ = 89.95 °
Zn ×1 at 0.6292 0.5801 0.9565
Zn ×1 at 0.3708 0.4208 0.4564
Zn ×1 at 0.8715 0.0798 0.2930
Zn ×1 at 0.1293 0.9209 0.7930
Se ×1 at 0.8631 0.8639 0.9971
Se ×1 at 0.1377 0.1369 0.4970
Se ×1 at 0.6375 0.3638 0.2524
Se ×1 at 0.3627 0.6369 0.7524
O ×1 at 0.6674 0.8166 0.4051
O ×1 at 0.3363 0.1830 0.9041
O ×1 at 0.6166 0.1133 0.7037
O ×1 at 0.8318 0.3171 0.8468
O ×1 at 0.3840 0.8839 0.2058
O ×1 at 0.1608 0.6826 0.3475
O ×1 at 0.8830 0.6113 0.5474
O ×1 at 0.1165 0.3873 0.0454
O ×1 at 0.8557 0.9991 0.0824
O ×1 at 0.1455 0.0016 0.5824
O ×1 at 0.3699 0.2971 0.2523
O ×1 at 0.6450 0.4991 0.1671
O ×1 at 0.6303 0.7036 0.7524
O ×1 at 0.3551 0.5016 0.6671
O ×1 at 0.1308 0.7971 0.9970
O ×1 at 0.8697 0.2034 0.4970
O ×1 at 0.8206 0.9250 0.8764
O ×1 at 0.1802 0.0759 0.3764
O ×1 at 0.7993 0.2483 0.2065
O ×1 at 0.6798 0.4247 0.3731
O ×1 at 0.2009 0.7524 0.7066
O ×1 at 0.3205 0.5759 0.8731
O ×1 at 0.7015 0.7485 0.0429
O ×1 at 0.2990 0.2524 0.5429
O ×1 at 0.5204 0.8335 0.4719
O ×1 at 0.4768 0.1662 0.9741
O ×1 at 0.6085 0.0007 0.6698
O ×1 at 0.9778 0.3327 0.7794
O ×1 at 0.3936 0.9960 0.1709
O ×1 at 0.0199 0.6663 0.2777
O ×1 at 0.8911 0.4983 0.5803
O ×1 at 0.1078 0.4998 0.0794
O ×1 at 0.2260 0.3863 0.3170
O ×1 at 0.7743 0.6145 0.8171
O ×1 at 0.1084 0.0616 0.6920
O ×1 at 0.2745 0.8862 0.9323
O ×1 at 0.8930 0.9392 0.1920
O ×1 at 0.7262 0.1142 0.4323
O ×1 at 0.3912 0.5615 0.5574
O ×1 at 0.6081 0.4394 0.0575
Volume 182.4 Å³ per formula unit, formation energy -0.272 eV/atom

---

### ZrSeO
Space group P4/nmm (No. 129), 6 atoms in the conventional cell, origin choice 2
Cell: a = 3.648 Å, c = 6.593 Å
Zr ×2 at 0.7500 0.7500 0.1858
Se ×2 at 0.7500 0.7500 0.6293
O ×2 at 0.7500 0.2500 0.0000
Volume 43.9 Å³ per formula unit, formation energy -2.658 eV/atom
Same arrangement of atoms: TmClO